## Relaxed crystal structure (calculated, ±0.03 eV per atom)

K7Bi2W4P6O34
Space group P-1 (No. 2), 106 atoms in the conventional cell
Cell: a = 9.358 Å, b = 9.674 Å, c = 17.475 Å, α = 90.59 °, β = 103.31 °, γ = 90.11 °
K ×2 at 0.1610 0.1672 0.5026; neighbours 11 O at 2.78–3.32 Å
K ×2 at 0.6037 0.0138 0.7260; neighbours 11 O at 2.68–3.52 Å
K ×2 at 0.6625 0.3364 0.4965; neighbours 10 O at 2.67–3.32 Å
K ×2 at 0.1013 0.5090 0.7098; neighbours 11 O at 2.67–3.41 Å
K ×1 at 0.0000 0.5000 0.5000; neighbours 8 O at 2.55–2.88 Å
K ×2 at 0.9907 0.8634 0.1023; neighbours 9 O at 2.64–3.52 Å
K ×2 at 0.5248 0.6475 0.0914; neighbours 9 O at 2.77–3.50 Å
K ×1 at 0.5000 0.0000 0.5000; neighbours 8 O at 2.60–3.01 Å
Bi ×2 at 0.6377 0.1134 0.1118; neighbours 6 O at 2.16–2.62 Å
Bi ×2 at 0.1822 0.3606 0.1133; neighbours 6 O at 2.15–2.85 Å
P ×2 at 0.0377 0.1576 0.2463; neighbours 4 O at 1.51–1.55 Å
P ×2 at 0.8187 0.4248 0.0485; neighbours 4 O at 1.52–1.57 Å
P ×2 at 0.2194 0.6322 0.2380; neighbours 4 O at 1.50–1.56 Å
P ×2 at 0.2530 0.1676 0.7622; neighbours 4 O at 1.51–1.56 Å
P ×2 at 0.5246 0.3205 0.2427; neighbours 4 O at 1.51–1.55 Å
P ×2 at 0.3244 0.0749 0.0411; neighbours 4 O at 1.52–1.57 Å
W ×2 at 0.7923 0.1223 0.3545; neighbours 6 O at 1.74–2.17 Å
W ×2 at 0.0898 0.8691 0.3526; neighbours 6 O at 1.74–2.16 Å
W ×2 at 0.2982 0.3668 0.3645; neighbours 6 O at 1.74–2.12 Å
W ×2 at 0.4305 0.3704 0.6626; neighbours 6 O at 1.74–2.12 Å
O ×2 at 0.1313 0.6350 0.1549; neighbours 1 P at 1.50 Å, 1 K at 2.64 Å, 1 Bi at 2.82 Å
O ×2 at 0.4794 0.2185 0.6210; neighbours 1 W at 1.74 Å, 4 K at 2.78–3.27 Å
O ×2 at 0.3732 0.3113 0.2629; neighbours 1 P at 1.54 Å, 1 W at 2.12 Å, 1 Bi at 2.85 Å, 1 K at 3.16 Å
O ×2 at 0.7114 0.3098 0.0558; neighbours 1 P at 1.52 Å, 1 Bi at 2.32 Å, 1 K at 3.01 Å
O ×2 at 0.9659 0.3761 0.0358; neighbours 1 P at 1.52 Å, 1 Bi at 2.17 Å, 1 K at 3.42 Å
O ×2 at 0.3517 0.2914 0.7494; neighbours 1 P at 1.56 Å, 1 W at 1.99 Å, 2 K at 2.81–3.11 Å
O ×2 at 0.4024 0.2361 0.4192; neighbours 1 W at 1.75 Å, 4 K at 2.67–3.48 Å
O ×2 at 0.2579 0.3998 0.6005; neighbours 1 W at 1.75 Å, 4 K at 2.82–3.26 Å
O ×2 at 0.8775 0.1717 0.2528; neighbours 1 P at 1.54 Å, 1 W at 2.17 Å, 1 K at 3.15 Å
O ×2 at 0.5024 0.3076 0.1545; neighbours 1 P at 1.51 Å, 1 Bi at 2.47 Å, 1 K at 3.50 Å
O ×2 at 0.2981 0.0454 0.7173; neighbours 1 P at 1.52 Å, 1 W at 2.09 Å, 1 K at 2.85 Å
O ×2 at 0.9590 0.0043 0.3834; neighbours 2 W at 1.91–1.95 Å, 2 K at 2.92–3.01 Å
O ×2 at 0.6129 0.1950 0.2833; neighbours 1 P at 1.55 Å, 1 W at 1.98 Å, 1 K at 2.84 Å
O ×2 at 0.7497 0.0339 0.0196; neighbours 1 P at 1.53 Å, 1 Bi at 2.25 Å, 1 K at 2.91 Å
O ×2 at 0.3954 0.0164 0.1215; neighbours 1 P at 1.52 Å, 1 Bi at 2.49 Å, 1 K at 2.68 Å
O ×2 at 0.7031 0.0693 0.4264; neighbours 1 W at 1.74 Å, 4 K at 2.62–3.52 Å
O ×2 at 0.1933 0.7616 0.2871; neighbours 1 P at 1.56 Å, 1 W at 1.95 Å, 2 K at 2.93–3.50 Å
O ×2 at 0.0520 0.2089 0.1672; neighbours 1 P at 1.51 Å, 1 Bi at 2.25 Å, 1 K at 3.52 Å
O ×2 at 0.0853 0.0064 0.2551; neighbours 1 P at 1.53 Å, 1 W at 2.16 Å, 2 K at 2.86–2.94 Å
O ×2 at 0.1337 0.2429 0.3151; neighbours 1 P at 1.55 Å, 1 W at 1.98 Å, 2 K at 3.22–3.32 Å
O ×2 at 0.4508 0.5043 0.3836; neighbours 2 W at 1.92–1.95 Å, 2 K at 2.96–2.98 Å
O ×2 at 0.6092 0.4495 0.2759; neighbours 1 P at 1.51 Å, 1 W at 2.12 Å, 1 K at 2.69 Å
O ×2 at 0.1789 0.5040 0.2800; neighbours 1 P at 1.54 Å, 1 W at 2.12 Å, 1 K at 2.67 Å
O ×2 at 0.2024 0.1817 0.0429; neighbours 1 P at 1.55 Å, 1 Bi at 2.15 Å, 1 K at 2.78 Å
O ×2 at 0.2566 0.4752 0.0140; neighbours 1 P at 1.52 Å, 1 Bi at 2.30 Å, 2 K at 3.05–3.27 Å
O ×2 at 0.3848 0.6326 0.2414; neighbours 1 P at 1.54 Å, 1 W at 2.11 Å, 2 K at 3.19–3.46 Å
O ×2 at 0.2787 0.1390 0.8488; neighbours 1 P at 1.51 Å, 1 Bi at 2.62 Å, 2 K at 2.79–2.84 Å
O ×2 at 0.2031 0.4307 0.4322; neighbours 1 W at 1.74 Å, 4 K at 2.55–3.37 Å
O ×2 at 0.4545 0.1435 0.0127; neighbours 1 P at 1.57 Å, 1 Bi at 2.16 Å, 1 K at 2.77 Å
O ×2 at 0.1328 0.7207 0.6038; neighbours 1 W at 1.75 Å, 4 K at 2.83–3.14 Å
O ×2 at 0.7509 0.0473 0.5971; neighbours 1 W at 1.74 Å, 4 K at 2.60–3.32 Å
O ×2 at 0.0693 0.7404 0.4190; neighbours 1 W at 1.75 Å, 4 K at 2.71–3.41 Å
O ×2 at 0.0945 0.2103 0.7270; neighbours 1 P at 1.53 Å, 1 W at 2.09 Å, 2 K at 2.91–3.34 Å
O ×2 at 0.1691 0.5114 0.8673; neighbours 1 P at 1.57 Å, 2 K at 2.68–3.19 Å
Volume 769.7 Å³ per formula unit, formation energy -123.58 eV per formula unit

---

## Relaxed crystal structures (±0.03 eV/atom)

K2BiWPO8
Space group Ibca (No. 73), 104 atoms in the conventional cell
Cell: a = 7.012 Å, b = 12.396 Å, c = 19.649 Å
K ×16; neighbours 8 O at 2.65–3.21 Å
Bi ×8; neighbours 8 O at 2.34–2.54 Å
P ×8; neighbours 4 O at 1.53 Å
W ×8; neighbours 4 O at 1.77–1.80 Å
O ×16; neighbours 1 P at 1.53 Å, 1 Bi at 2.42 Å, 2 K at 2.70–2.74 Å
O ×16; neighbours 1 W at 1.77 Å, 3 K at 2.65–3.21 Å
O ×16; neighbours 1 P at 1.54 Å, 2 Bi at 2.34–2.54 Å, 1 K at 2.99 Å
O ×16; neighbours 1 W at 1.80 Å, 1 Bi at 2.41 Å, 2 K at 2.96–3.20 Å
Volume 213.5 Å³ per formula unit, formation energy -2.235 eV/atom

KSrPrBiO6
Space group F-43m (No. 216), 40 atoms in the conventional cell
Cell: a = 8.475 Å
K ×4; neighbours 12 O at 3.00 Å
Sr ×4; neighbours 12 O at 3.00 Å
Pr ×4; neighbours 6 O at 2.17 Å
Bi ×4; neighbours 6 O at 2.07 Å
O ×24; neighbours 1 Bi at 2.07 Å, 1 Pr at 2.17 Å, 2 K at 3.00 Å, 2 Sr at 3.00 Å
Volume 152.2 Å³ per formula unit, formation energy -2.259 eV/atom
Same arrangement of atoms: NaCaDyFeO6, BaCaHfSnO6, SrEuHfNbO6, BaNdEuFeO6